# Ba2MgLa2Ti3O12 polymorphs (computed, from a machine-learned potential, ±3 kcal/mol)

a) P1, 246.2 Å³ per formula unit, energy above the lowest 0.0 kcal/mol
   Ba: 12 O at 2.68–2.93 Å
   La: 12 O at 2.41–3.20 Å
   Mg: 6 O at 2.04–2.06 Å
   Ti: 6 O at 1.86–2.13 Å
   O: 1 to 2 Ti at 1.86–2.13 Å, 0 to 4 Ba at 2.68–2.93 Å, 0 to 4 La at 2.41–3.20 Å, 0 to 1 Mg at 2.04–2.06 Å
b) R-3m, 244.7 Å³ per formula unit, energy above the lowest 6.5 kcal/mol
   Ba: 12 O at 2.80–2.85 Å
   La: 12 O at 2.67–2.80 Å
   Mg: 6 O at 2.02 Å
   Ti: 6 O at 1.89–2.02 Å
   O: 1 to 2 Ti at 1.89–2.02 Å, 0 to 1 Mg at 2.02 Å, 1 to 3 La at 2.67–2.80 Å, 1 to 3 Ba at 2.80–2.85 Å

---

# Mg6LaTi polymorphs (±1.2 kcal/mol)

A) P2/m, 190.7 Å³ per formula unit, energy above the lowest 3.2 kcal/mol; a = 6.218 Å, b = 4.894 Å, c = 6.505 Å, β = 105.6 °
   La (0.500, 0.500, 0.000): 2 Ti at 3.11 Å, 12 Mg at 3.28–3.86 Å, 2 La at 4.89 Å
   Mg (0.768, 0.500, 0.529): 8 Mg at 2.97–3.42 Å, 1 Ti at 3.02 Å, 2 La at 3.39–3.86 Å
   Mg (0.662, 0.000, 0.741): 6 Mg at 2.97–3.25 Å, 2 La at 3.28 Å, 2 Ti at 3.36 Å
   Mg (0.145, 0.000, 0.748): 8 Mg at 2.99–3.42 Å, 2 Ti at 3.21 Å, 2 La at 3.41 Å
   Ti (0.000, 0.500, 0.000): 10 Mg at 3.02–3.36 Å, 2 La at 3.11 Å
B) P-6m2, 189.1 Å³ per formula unit, energy above the lowest 0.0 kcal/mol; a = 6.544 Å, c = 5.097 Å
   La (0.667, 0.333, 0.500): 12 Mg at 3.22–3.27 Å, 6 Ti at 4.56 Å, 2 La at 5.10 Å
   Mg (0.494, 0.987, 0.000): 8 Mg at 3.15–3.40 Å, 2 La at 3.22 Å, 2 Ti at 3.27 Å
   Mg (0.161, 0.322, 0.500): 2 Ti at 3.13 Å, 8 Mg at 3.16–3.38 Å, 2 La at 3.27 Å
   Ti (0.000, 0.000, 0.000): 12 Mg at 3.13–3.27 Å, 6 La at 4.56 Å

---

# K2MgLa2Ti2O8 polymorphs (±10 kJ/mol)

A) I4/mmm, 213.9 Å³ per formula unit, relative energy 0.0 kJ/mol; a = 3.910 Å, c = 27.973 Å
   K: 9 O at 2.71–3.06 Å
   La: 8 O at 2.54–2.63 Å
   Mg: 4 O at 1.96 Å
   Ti: 5 O at 1.74–2.00 Å
   O: 0 to 2 Ti at 1.74–2.00 Å, 0 to 4 La at 2.54–2.63 Å, 0 to 5 K at 2.71–3.06 Å, 0 to 2 Mg at 1.96 Å

B) Imm2, 222.9 Å³ per formula unit, relative energy 120.8 kJ/mol; a = 3.873 Å, b = 3.926 Å, c = 29.319 Å
   K: 6 to 10 O at 2.72–3.01 Å
   La: 9 O at 2.32–2.81 Å
   Mg: 3 O at 1.98–1.99 Å
   Ti: 5 to 6 O at 1.78–2.42 Å
   O: 0 to 2 Ti at 1.78–2.42 Å, 0 to 5 La at 2.32–2.81 Å, 0 to 4 K at 2.72–3.01 Å, 0 to 2 Mg at 1.98–1.99 Å